## Crystal structure (calculated, ±0.7 kcal/mol per atom)

### Na3MgNbSi2SO12
Space group Cc (No. 9), 80 atoms in the conventional cell
Cell: a = 15.258 Å, b = 8.884 Å, c = 9.020 Å, β = 126.18 °
Na ×4 at 0.1194 0.6147 0.1319
Na ×4 at 0.8279 0.5422 0.2630
Na ×4 at 0.7730 0.7398 0.5305
Mg ×4 at 0.3929 0.2458 0.9441
Nb ×4 at 0.6128 0.7424 0.0654
Si ×4 at 1.0000 0.4553 0.2408
Si ×4 at 0.6469 0.4018 0.2604
S ×4 at 0.8522 0.9008 0.2426
O ×4 at 0.8311 0.8657 0.0691
O ×4 at 0.9117 0.5460 0.0625
O ×4 at 0.0304 0.8382 0.1191
O ×4 at 0.1721 0.1267 0.9683
O ×4 at 0.0776 0.4154 0.9114
O ×4 at 0.9618 0.1527 0.9003
O ×4 at 0.2360 0.1788 0.7462
O ×4 at 0.4464 0.1545 0.8038
O ×4 at 0.3364 0.4415 0.7584
O ×4 at 0.7775 0.8105 0.2664
O ×4 at 0.0877 0.3716 0.2169
O ×4 at 0.6564 0.5872 0.2487
Volume 246.7 Å³ per formula unit, formation energy -1170 kcal/mol


## Crystal structures

Na18Mg8Nb16Si21S15O144
Space group P1 (No. 1), 222 atoms in the conventional cell
Cell: a = 8.778 Å, b = 15.179 Å, c = 22.116 Å, α = 90.24 °, β = 90.08 °, γ = 90.06 °
Na: neighbours 5 to 8 O at 2.20–3.01 Å
Mg: neighbours 6 O at 1.90–2.59 Å
Nb: neighbours 6 O at 1.81–2.30 Å
Si: neighbours 4 O at 1.53–1.75 Å
S: neighbours 4 O at 1.42–1.53 Å
O: neighbours 0 to 1 Si at 1.53–1.75 Å, 0 to 1 Mg at 1.90–2.59 Å, 0 to 3 Na at 2.20–3.01 Å, 0 to 1 S at 1.42–1.53 Å, 0 to 1 Nb at 1.81–2.30 Å
Volume 2946.5 Å³ per formula unit, formation energy -12827 kcal/mol

Na12Mg4Nb2Si6S3O36
Space group Cc (No. 9), 252 atoms in the conventional cell
Cell: a = 15.519 Å, b = 8.958 Å, c = 21.701 Å, β = 90.18 °
Na: neighbours 6 to 8 O at 2.24–3.05 Å
Mg: neighbours 6 O at 1.92–2.44 Å
Nb: neighbours 6 O at 1.85–2.27 Å
Si: neighbours 4 O at 1.57–1.73 Å
S: neighbours 4 O at 1.45–1.49 Å
O: neighbours 0 to 1 Si at 1.57–1.73 Å, 0 to 1 Mg at 1.92–2.44 Å, 1 to 3 Na at 2.24–3.05 Å, 0 to 1 S at 1.45–1.49 Å, 0 to 1 Nb at 1.85–2.27 Å
Volume 754.2 Å³ per formula unit, formation energy -3731 kcal/mol